# Crystal structure (calculated, from a machine-learned potential, ±5 kJ/mol per atom)

AlH14C4NOF4
Space group P-1 (No. 2), 50 atoms in the conventional cell
Cell: a = 7.434 Å, b = 8.020 Å, c = 8.576 Å, α = 98.88 °, β = 100.03 °, γ = 112.69 °
Al ×2 at 0.8429 0.4439 0.3421
H ×2 at 0.7442 0.8192 0.3758
H ×2 at 0.5932 0.9809 0.7679
H ×2 at 0.3405 0.5536 0.3160
H ×2 at 0.4387 0.1546 0.5267
H ×2 at 0.2870 0.5046 0.0821
H ×2 at 0.9255 0.7624 0.7239
H ×2 at 0.3150 0.2411 0.9084
H ×2 at 0.5380 0.2486 0.0335
H ×2 at 0.7805 0.1929 0.9095
H ×2 at 0.7519 0.1669 0.6951
H ×2 at 0.7042 0.0267 0.3857
H ×2 at 0.4990 0.6481 0.6575
H ×2 at 0.6535 0.9687 0.0960
H ×2 at 0.9717 0.9793 0.9561
C ×2 at 0.3260 0.8687 0.2096
C ×2 at 0.5774 0.8190 0.0815
C ×2 at 0.3711 0.5886 0.2039
C ×2 at 0.3650 0.1222 0.6239
N ×2 at 0.5227 0.2131 0.7827
O ×2 at 0.3830 0.6651 0.6091
F ×2 at 0.8167 0.7957 0.6940
F ×2 at 0.7892 0.5547 0.1973
F ×2 at 0.9103 0.2974 0.2197
F ×2 at 0.9604 0.3550 0.5249
Volume 225.3 Å³ per formula unit, formation energy -2096 kJ/mol


# Crystal structures (±0.05 eV per atom)

WH2O4
Space group P2_1/c (No. 14), 28 atoms in the conventional cell
Cell: a = 5.291 Å, b = 4.959 Å, c = 10.762 Å, β = 91.85 °
H ×4 at 0.7256 0.5677 0.0214; neighbours 1 O at 0.98 Å
H ×4 at 0.1474 0.7140 0.9509; neighbours 1 O at 0.97 Å
W ×4 at 0.7469 0.5152 0.2813; neighbours 6 O at 1.73–2.27 Å
O ×4 at 0.7880 0.8558 0.9297; neighbours 1 W at 1.73 Å
O ×4 at 0.7228 0.4095 0.0758; neighbours 2 H at 0.97 Å, 1 W at 2.27 Å
O ×4 at 0.4573 0.1853 0.7926; neighbours 2 W at 1.83–1.99 Å
O ×4 at 0.9664 0.2342 0.2865; neighbours 2 W at 1.81–2.02 Å
Volume 70.6 Å³ per formula unit, formation energy −12.10 eV per formula unit

Th6CBr14
Space group Cmce (No. 64), 84 atoms in the conventional cell
Cell: a = 15.690 Å, b = 14.112 Å, c = 13.056 Å
Th ×8 at 0.5000 0.6507 0.3911; neighbours 1 C at 2.56 Å, 5 Br at 2.90–3.16 Å
Th ×16 at 0.3814 0.5724 0.6172; neighbours 1 C at 2.62 Å, 5 Br at 2.88–2.99 Å
C ×4 at 0.5000 0.5000 0.5000; neighbours 6 Th at 2.56–2.62 Å
Br ×8 at 0.2500 0.6642 0.7500; neighbours 2 Th at 2.99 Å
Br ×16 at 0.6277 0.2487 0.4914; neighbours 2 Th at 2.90 Å
Br ×16 at 0.6285 0.4107 0.7536; neighbours 2 Th at 2.90 Å
Br ×8 at 0.5000 0.1562 0.7313; neighbours 3 Th at 2.96–3.16 Å
Br ×8 at 0.7599 0.5000 0.5000; neighbours 2 Th at 2.88 Å
Volume 722.7 Å³ per formula unit, formation energy −36.45 eV per formula unit

Li3FeTi3P6O24
Space group P1 (No. 1), 74 atoms in the conventional cell
Cell: a = 8.571 Å, b = 8.662 Å, c = 14.909 Å, α = 77.53 °, β = 76.87 °, γ = 62.95 °
Li: neighbours 4 O at 1.81–2.23 Å
Ti: neighbours 5 to 6 O at 1.64–2.68 Å
Fe: neighbours 5 O at 1.94–2.31 Å
P: neighbours 3 to 4 O at 1.46–1.80 Å
O: neighbours 0 to 1 O at 1.48–1.49 Å, 0 to 2 P at 1.46–1.80 Å, 0 to 2 Li at 1.81–2.23 Å, 0 to 2 Ti at 1.64–2.68 Å, 0 to 1 Fe at 1.94–2.31 Å
Volume 475.9 Å³ per formula unit, formation energy −87.69 eV per formula unit